# Relaxed crystal structure (calculated, ±3 kJ/mol per atom)

Ca2Al3O6F
Space group P-1 (No. 2), 48 atoms in the conventional cell
Cell: a = 6.968 Å, b = 10.192 Å, c = 10.213 Å, α = 114.59 °, β = 103.29 °, γ = 103.39 °
Ca ×2 at 0.7173 0.0012 0.9920; neighbours 4 F at 2.32–2.45 Å, 3 O at 2.47–2.54 Å
Ca ×2 at 0.7397 0.4017 0.0302; neighbours 1 F at 2.28 Å, 7 O at 2.33–2.68 Å
Ca ×2 at 0.3355 0.6329 0.5976; neighbours 1 F at 2.33 Å, 7 O at 2.35–2.64 Å
Ca ×2 at 0.6890 0.9715 0.3307; neighbours 7 O at 2.36–3.12 Å, 2 F at 2.44–2.55 Å
Al ×2 at 0.8375 0.6760 0.7256; neighbours 4 O at 1.73–1.78 Å
Al ×2 at 0.1651 0.0520 0.3210; neighbours 4 O at 1.73–1.79 Å
Al ×2 at 0.1052 0.2703 0.9527; neighbours 4 O at 1.73–1.78 Å
Al ×2 at 0.4945 0.5466 0.2377; neighbours 4 O at 1.74–1.75 Å
Al ×2 at 0.9466 0.6940 0.4534; neighbours 4 O at 1.73–1.76 Å
Al ×2 at 0.2630 0.7681 0.3084; neighbours 4 O at 1.74 Å
O ×2 at 0.9145 0.9196 0.1676; neighbours 2 Al at 1.76–1.79 Å, 2 Ca at 2.53 Å
O ×2 at 0.9884 0.2586 0.0868; neighbours 2 Al at 1.75–1.78 Å, 2 Ca at 2.48–2.62 Å
O ×2 at 0.7309 0.8222 0.7439; neighbours 2 Al at 1.76 Å, 2 Ca at 2.47–2.61 Å
O ×2 at 0.4698 0.7186 0.2570; neighbours 2 Al at 1.74–1.75 Å, 2 Ca at 2.36–2.54 Å
O ×2 at 0.7482 0.5384 0.2813; neighbours 2 Al at 1.75 Å, 2 Ca at 2.33–2.56 Å
O ×2 at 0.2078 0.7496 0.4590; neighbours 2 Al at 1.74–1.76 Å, 2 Ca at 2.35–2.54 Å
O ×2 at 0.6101 0.5098 0.6468; neighbours 2 Al at 1.74 Å, 2 Ca at 2.48–2.58 Å
O ×2 at 0.0978 0.1333 0.4817; neighbours 2 Al at 1.73 Å, 2 Ca at 2.63–2.86 Å
O ×2 at 0.9581 0.3487 0.8642; neighbours 2 Al at 1.75 Å, 2 Ca at 2.50 Å
O ×2 at 0.3610 0.4079 0.0423; neighbours 2 Al at 1.73 Å, 2 Ca at 2.53–2.68 Å
O ×2 at 0.9511 0.6284 0.5867; neighbours 2 Al at 1.73–1.75 Å, 2 Ca at 2.50–2.64 Å
O ×2 at 0.3381 0.9602 0.3484; neighbours 2 Al at 1.73 Å, 2 Ca at 2.47–3.12 Å
F ×2 at 0.3611 0.8705 0.7898; neighbours 4 Ca at 2.33–2.45 Å
F ×2 at 0.4653 0.8453 0.0438; neighbours 4 Ca at 2.28–2.55 Å
Volume 149.1 Å³ per formula unit, formation energy -4124 kJ/mol


# Relaxed crystal structures (±0.03 eV/atom)

AlBi3O9
Space group Cc (No. 9), 52 atoms in the conventional cell
Cell: a = 9.986 Å, b = 5.129 Å, c = 12.898 Å, β = 94.38 °
Al ×4 at 0.2904 0.0121 0.4295; neighbours 6 O at 1.87–1.95 Å
Bi ×4 at 0.3721 0.0069 0.6658; neighbours 6 O at 2.04–2.22 Å
Bi ×4 at 0.1940 0.5089 0.3139; neighbours 6 O at 2.02–2.22 Å
Bi ×4 at 0.0224 0.9811 0.9964; neighbours 6 O at 2.01–2.17 Å
O ×4 at 0.0406 0.6787 0.7334; neighbours 2 Bi at 2.03 Å
O ×4 at 0.3695 0.6925 0.4020; neighbours 1 Al at 1.87 Å, 2 Bi at 2.08–2.22 Å
O ×4 at 0.2201 0.1150 0.0557; neighbours 1 Al at 1.93 Å, 2 Bi at 2.09–2.17 Å
O ×4 at 0.3246 0.8224 0.8047; neighbours 1 Al at 1.87 Å, 2 Bi at 2.11–2.15 Å
O ×4 at 0.1698 0.2988 0.4495; neighbours 1 Al at 1.93 Å, 2 Bi at 2.08–2.17 Å
O ×4 at 0.4791 0.3267 0.1335; neighbours 2 Bi at 2.01–2.08 Å
O ×4 at 0.1234 0.1410 0.8690; neighbours 1 Al at 1.95 Å, 2 Bi at 2.07–2.16 Å
O ×4 at 0.4304 0.1594 0.5143; neighbours 1 Al at 1.87 Å, 2 Bi at 2.08–2.22 Å
O ×4 at 0.2597 0.6658 0.1833; neighbours 2 Bi at 2.02–2.04 Å
Volume 164.7 Å³ per formula unit, formation energy -1.190 eV/atom

Li3TiV2O6
Space group C2/m (No. 12), 24 atoms in the conventional cell
Cell: a = 12.845 Å, b = 2.840 Å, c = 5.881 Å, β = 107.28 °
Li ×2 at 0.5000 0.5000 0.0000; neighbours 6 O at 1.98–2.13 Å
Li ×4 at 0.1691 0.5000 0.3437; neighbours 6 O at 2.03–2.15 Å
Ti ×2 at 0.5000 0.5000 0.5000; neighbours 6 O at 1.97 Å, 2 Ti at 2.84 Å
V ×4 at 0.3195 0.0000 0.1297; neighbours 6 O at 1.98–2.15 Å, 4 V at 2.43–2.84 Å
O ×4 at 0.6604 0.5000 0.6024; neighbours 1 Ti at 1.97 Å, 2 V at 2.08 Å, 3 Li at 2.11 Å
O ×4 at 0.3390 0.5000 0.9078; neighbours 3 Li at 1.98–2.03 Å, 3 V at 1.98 Å
O ×4 at 0.4943 0.0000 0.2651; neighbours 2 Ti at 1.97 Å, 3 Li at 2.13–2.15 Å, 1 V at 2.15 Å
Volume 102.4 Å³ per formula unit, formation energy -2.656 eV/atom